# Crystal structures of TiPd2Al (computed, ±0.6 kcal/mol)

A) P4/mmm, 58.4 Å³ per formula unit, relative energy 3.4 kcal/mol
   Ti: 8 Pd at 2.80 Å, 4 Ti at 2.88 Å
   Al: 8 Pd at 2.58 Å, 4 Al at 2.88 Å
   Pd: 4 Al at 2.58 Å, 4 Ti at 2.80 Å, 5 Pd at 2.88–3.18 Å

B) Fm-3m, 59.2 Å³ per formula unit, relative energy 0.0 kcal/mol
   Ti: 8 Pd at 2.68 Å, 6 Al at 3.09 Å
   Al: 8 Pd at 2.68 Å, 6 Ti at 3.09 Å
   Pd: 4 Al at 2.68 Å, 4 Ti at 2.68 Å, 6 Pd at 3.09 Å

---

# Crystal structures of TiPd2In (±7 meV/atom)

A) P4/mmm, 64.9 Å³ per formula unit, relative energy 60 meV/atom; a = 3.233 Å, c = 6.215 Å
   Ti (0.500, 0.500, 0.500): 8 Pd at 2.68 Å, 2 In at 3.11 Å, 4 Ti at 3.23 Å
   In (0.500, 0.500, 0.000): 8 Pd at 2.85 Å, 2 Ti at 3.11 Å, 4 In at 3.23 Å
   Pd (0.000, 0.000, 0.274): 4 Ti at 2.68 Å, 6 Pd at 2.81–3.40 Å, 4 In at 2.85 Å
B) Fm-3m, 63.8 Å³ per formula unit, relative energy 0 meV/atom; a = 6.344 Å
   Ti (0.500, 0.500, 0.000): 8 Pd at 2.75 Å, 6 In at 3.17 Å
   In (0.500, 0.500, 0.500): 8 Pd at 2.75 Å, 6 Ti at 3.17 Å
   Pd (0.750, 0.250, 0.750): 4 Ti at 2.75 Å, 4 In at 2.75 Å, 6 Pd at 3.17 Å